## Crystal structure (computed, from a machine-learned potential, ±5 kJ/mol per atom)

SmYFe4
Space group F-43m (No. 216), 24 atoms in the conventional cell
Cell: a = 7.346 Å
Sm ×4 at 0.0000 0.0000 0.0000
Y ×4 at 0.2500 0.2500 0.7500
Fe ×16 at 0.6251 0.1251 0.8749
Volume 99.1 Å³ per formula unit, formation energy -16 kJ/mol
Same arrangement of atoms: CePrAl4, LaPrAl4, YbPdCu4, ScCu4In